## Solid-state reactions, energies at 0 K (calculated, machine-learned potential)

3 CdO + 2 AlF3 ⟶ 3 CdF2 + Al2O3   0 ± 5 kcal/mol
Na2O + CdCl2 ⟶ 2 NaCl + CdO   -66 ± 2 kcal/mol
Sc2Te3 + 2 LuN ⟶ 2 ScN + Lu2Te3   -29 ± 7 kcal/mol
3 BaO + Al2Te3 ⟶ 3 BaTe + Al2O3   -232 ± 8 kcal/mol
3 CdBr2 + Sc2Se3 ⟶ 3 CdSe + 2 ScBr3   2 ± 10 kcal/mol
2 Rb2O + ZrF4 ⟶ 4 RbF + ZrO2   -182 ± 4 kcal/mol
2 Ga2S3 + 3 ZrCl4 ⟶ 4 GaCl3 + 3 ZrS2   48 ± 13 kcal/mol
Mg3N2 + Y2Se3 ⟶ 3 MgSe + 2 YN   -31 ± 8 kcal/mol

---

3 CdO + Lu2S3 ⟶ 3 CdS + Lu2O3   -115 ± 6 kcal/mol
ZrSe2 + HfBr4 ⟶ ZrBr4 + HfSe2   2 ± 6 kcal/mol
6 KF + Y2Te3 ⟶ 3 K2Te + 2 YF3   -66 ± 12 kcal/mol
2 CsCl + ZnI2 ⟶ 2 CsI + ZnCl2   -3 ± 1.2 kcal/mol

---

6 CdO + Hf3N4 → 2 Cd3N2 + 3 HfO2
Formation energies (kcal/mol): CdO -61; Hf3N4 -285; Cd3N2 55; HfO2 -268.
ΔE = 2×(55) + 3×(-268) − 6×(-61) − 1×(-285) = -43 ± 15 kcal/mol

2 MgTe + HfI4 → 2 MgI2 + HfTe2
Formation energies (kcal/mol): MgTe -50; HfI4 -119; MgI2 -88; HfTe2 -69.
ΔE = 2×(-88) + 1×(-69) − 2×(-50) − 1×(-119) = -26 ± 6 kcal/mol

3 SrO + 2 AlN → Sr3N2 + Al2O3
Formation energies (kcal/mol): SrO -142; AlN -75; Sr3N2 -68; Al2O3 -403.
ΔE = 1×(-68) + 1×(-403) − 3×(-142) − 2×(-75) = 105 ± 8 kcal/mol

2 MgBr2 + HfI4 → 2 MgI2 + HfBr4
Formation energies (kcal/mol): MgBr2 -122; HfI4 -119; MgI2 -88; HfBr4 -169.
ΔE = 2×(-88) + 1×(-169) − 2×(-122) − 1×(-119) = 18 ± 1.8 kcal/mol

K2O + SrTe → K2Te + SrO
Formation energies (kcal/mol): K2O -84; SrTe -93; K2Te -82; SrO -142.
ΔE = 1×(-82) + 1×(-142) − 1×(-84) − 1×(-93) = -47 ± 3 kcal/mol

3 BaBr2 + Gd2Se3 → 3 BaSe + 2 GdBr3
Formation energies (kcal/mol): BaBr2 -178.6; Gd2Se3 -249.6; BaSe -110.4; GdBr3 -193.8.
ΔE = 3×(-110.4) + 2×(-193.8) − 3×(-178.6) − 1×(-249.6) ≈ 67 ± 10 kcal/mol

3 SrO + 2 NdN → Sr3N2 + Nd2O3
Formation energies (kcal/mol): SrO -141.8; NdN -72.8; Sr3N2 -68.3; Nd2O3 -431.8.
ΔE = 1×(-68.3) + 1×(-431.8) − 3×(-141.8) − 2×(-72.8) ≈ 71 ± 8 kcal/mol

3 MgO + 2 AlF3 → 3 MgF2 + Al2O3
Formation energies (kcal/mol): MgO -144; AlF3 -362; MgF2 -269; Al2O3 -403.
ΔE = 3×(-269) + 1×(-403) − 3×(-144) − 2×(-362) = -54 ± 5 kcal/mol

K2Te + Ag2S → K2S + Ag2Te
Formation energies (kcal/mol): K2Te -82.02; Ag2S -7.12; K2S -86.73; Ag2Te -7.87.
ΔE = 1×(-86.73) + 1×(-7.87) − 1×(-82.02) − 1×(-7.12) ≈ -5 ± 4 kcal/mol

3 Ag2O + La2S3 → 3 Ag2S + La2O3
Formation energies (kcal/mol): Ag2O -8; La2S3 -287; Ag2S -7; La2O3 -428.
ΔE = 3×(-7) + 1×(-428) − 3×(-8) − 1×(-287) = -138 ± 7 kcal/mol

---

3 CdO + 2 AlN -> Cd3N2 + Al2O3   -14 ± 8 kcal/mol
3 Li2S + 2 ScF3 -> 6 LiF + Sc2S3   -34 ± 9 kcal/mol
3 ZnF2 + 2 LuBr3 -> 3 ZnBr2 + 2 LuF3   -113 ± 3 kcal/mol
CaBr2 + CdF2 -> CaF2 + CdBr2   -38 ± 1 kcal/mol
3 BeCl2 + 2 LuF3 -> 3 BeF2 + 2 LuCl3   -34 ± 3 kcal/mol
3 ZnBr2 + Lu2S3 -> 3 ZnS + 2 LuBr3   -13 ± 7 kcal/mol

---

## Median bond lengths in relaxed crystals

Cd(II)–O: neighbours 4; average length, median 2.21 Å; average length, middle 80% 2.13–2.27 Å; crystals 34; example K2CdO2. Cd(II)–O: neighbours 5; average length, median 2.26 Å; average length, middle 80% 2.20–2.33 Å; crystals 13; example Cd3P2O8. Cd(II)–O: neighbours 6; average length, median 2.29 Å; average length, middle 80% 2.21–2.37 Å; crystals 59; example CdGa2O4.

---

## Solid-state reactions, energies at 0 K

2 CdO + ZrCl4 ⟶ 2 CdCl2 + ZrO2   -386 ± 14 kJ/mol
CaS + ZnTe ⟶ CaTe + ZnS   25 ± 12 kJ/mol
2 LaN + Lu2O3 ⟶ La2O3 + 2 LuN   -103 ± 30 kJ/mol

---

## Mixtures of solids and their lowest-energy products at 0 K

3 CdO + 2 Ga → 3 Cd + Ga2O3   -3.40 ± 0.16 eV
3 OsCl4 + 4 Gd → 3 Os + 4 GdCl3   -34.63 ± 0.4 eV

---

## Solid-state reactions, energies at 0 K

3 CdO + Al2Te3 -> 3 CdTe + Al2O3   -227 ± 8 kcal/mol
2 BaCl2 + ZrBr4 -> 2 BaBr2 + ZrCl4   -13 ± 1.8 kcal/mol
CaTe + ZnCl2 -> CaCl2 + ZnTe   -32 ± 3 kcal/mol
BeTe + BaF2 -> BeF2 + BaTe   -28 ± 3 kcal/mol
3 Rb2S + 2 LaF3 -> 6 RbF + La2S3   -11 ± 9 kcal/mol
BeTe + CaS -> BeS + CaTe   -10 ± 3 kcal/mol

---

## Relaxed crystal structures (±0.03 eV per atom)

CdSnO3
Space group R-3 (No. 148), 30 atoms in the conventional cell
Cell: a = 5.436 Å, c = 14.892 Å
Cd ×6 at 0.3333 0.6667 0.0326
Sn ×6 at 0.0000 0.0000 0.1539
O ×18 at 0.9485 0.6461 0.0900
Volume 63.5 Å³ per formula unit, formation energy -8.77 eV per formula unit
Same arrangement of atoms: MgMnO3, ZnCoO3, NaBiO3, CoSnO3

CdSnO3
Space group Pnma (No. 62), 20 atoms in the conventional cell
Cell: a = 5.557 Å, b = 7.849 Å, c = 5.432 Å
Cd ×4 at 0.4539 0.2500 0.0113
Sn ×4 at 0.0000 0.5000 0.0000
O ×4 at 0.9491 0.7500 0.1124
O ×8 at 0.6970 0.0602 0.1935
Volume 59.2 Å³ per formula unit, formation energy -8.73 eV per formula unit

Cd18Sn19O56
Space group P1 (No. 1), 93 atoms in the conventional cell
Cell: a = 6.188 Å, b = 6.429 Å, c = 36.779 Å, α = 89.65 °, β = 85.44 °, γ = 62.18 °
Cd: neighbours 4 to 6 O at 2.07–2.50 Å
Sn: neighbours 5 to 6 O at 1.95–2.35 Å
O: neighbours 1 to 3 Sn at 1.95–2.35 Å, 0 to 3 Cd at 2.07–2.50 Å
Volume 1289.2 Å³ per formula unit, formation energy -148.73 eV per formula unit

SrCdO2
Space group P4/mmm (No. 123), 4 atoms in the conventional cell
Cell: a = 3.481 Å, c = 4.884 Å
Sr ×1 at 0.0000 0.0000 0.0000
Cd ×1 at 0.5000 0.5000 0.5000
O ×1 at 0.5000 0.5000 0.0000
O ×1 at 0.0000 0.0000 0.5000
Volume 59.2 Å³ per formula unit, formation energy -8.57 eV per formula unit
Same arrangement of atoms: LiInSe2, U2AsSe, CaGdS2, LiNdS2

Cd2Te2O7
Space group P-1 (No. 2), 44 atoms in the conventional cell
Cell: a = 7.390 Å, b = 8.285 Å, c = 9.934 Å, α = 86.99 °, β = 78.84 °, γ = 77.23 °
Cd ×2 at 0.1906 0.3466 0.8904
Cd ×2 at 0.2571 0.4900 0.4912
Cd ×2 at 0.3077 0.6251 0.1135
Cd ×1 at 0.5000 0.0000 0.0000
Cd ×1 at 0.0000 0.0000 0.0000
Te ×2 at 0.0423 0.1663 0.6451
Te ×2 at 0.1195 0.2695 0.2340
Te ×2 at 0.5610 0.1018 0.6502
Te ×2 at 0.6239 0.2759 0.2271
O ×2 at 0.1143 0.8046 0.7556
O ×2 at 0.3179 0.8455 0.9355
O ×2 at 0.3675 0.5321 0.8878
O ×2 at 0.4113 0.9370 0.6669
O ×2 at 0.4295 0.6136 0.6073
O ×2 at 0.4964 0.1837 0.8265
O ×2 at 0.6415 0.6682 0.7758
O ×2 at 0.7681 0.7117 0.3564
O ×2 at 0.0038 0.8217 0.1627
O ×2 at 0.0426 0.3538 0.4115
O ×2 at 0.0624 0.4656 0.1338
O ×2 at 0.2009 0.6938 0.3428
O ×2 at 0.2059 0.1544 0.0669
O ×2 at 0.2102 0.0511 0.3258
Volume 145.5 Å³ per formula unit, formation energy -14.29 eV per formula unit

Cd2Te3O9
Space group P2_1/c (No. 14), 56 atoms in the conventional cell
Cell: a = 9.260 Å, b = 7.291 Å, c = 13.186 Å, β = 122.77 °
Cd ×4 at 0.1011 0.6228 0.6480
Cd ×4 at 0.9053 0.6252 0.8541
Te ×4 at 0.4973 0.1282 0.2492
Te ×4 at 0.2886 0.3838 0.9597
Te ×4 at 0.2641 0.8780 0.9380
O ×4 at 0.8572 0.9248 0.1662
O ×4 at 0.0918 0.1190 0.4636
O ×4 at 0.0937 0.6342 0.4738
O ×4 at 0.1745 0.8422 0.3465
O ×4 at 0.2754 0.1311 0.2172
O ×4 at 0.4660 0.6222 0.6946
O ×4 at 0.4217 0.9335 0.5815
O ×4 at 0.4120 0.3084 0.5824
O ×4 at 0.2795 0.8791 0.7145
Volume 187.1 Å³ per formula unit, formation energy -17.68 eV per formula unit

---

## Solid-state reactions, energies at 0 K

3 CdO + Nd2Se3 -> 3 CdSe + Nd2O3   -408 ± 30 kJ/mol
SrS + CdO -> SrO + CdS   -11 ± 9 kJ/mol
2 Li3N + 3 MgS -> 3 Li2S + Mg3N2   -433 ± 50 kJ/mol
4 GaF3 + 3 ZrTe2 -> 2 Ga2Te3 + 3 ZrF4   -719 ± 70 kJ/mol
2 BeI2 + ZrS2 -> 2 BeS + ZrI4   -89 ± 20 kJ/mol
2 RbF + ZnSe -> Rb2Se + ZnF2   159 ± 17 kJ/mol